## Crystal structure (calculated, ±1.5 kcal/mol per atom)

### YThRu2
Space group Fm-3m (No. 225), 16 atoms in the conventional cell
Cell: a = 6.909 Å
Y ×4 at 0.0000 0.0000 0.0000; neighbours 8 Ru at 2.99 Å, 6 Th at 3.45 Å
Th ×4 at 0.5000 0.5000 0.5000; neighbours 8 Ru at 2.99 Å, 6 Y at 3.45 Å, 12 Th at 4.89 Å
Ru ×8 at 0.7500 0.2500 0.7500; neighbours 4 Y at 2.99 Å, 4 Th at 2.99 Å, 6 Ru at 3.45 Å
Volume 82.4 Å³ per formula unit, formation energy -35 kcal/mol